Relaxed crystal structures (computed, ±0.05 eV/atom)

### CeThS2
Space group P4/mmm (No. 123), 4 atoms in the conventional cell
Cell: a = 4.019 Å, c = 5.681 Å
Ce ×1 at 0.0000 0.0000 0.0000; neighbours 6 S at 2.84 Å
Th ×1 at 0.5000 0.5000 0.5000; neighbours 6 S at 2.84 Å
S ×1 at 0.0000 0.0000 0.5000; neighbours 2 Ce at 2.84 Å, 4 Th at 2.84 Å
S ×1 at 0.5000 0.5000 0.0000; neighbours 2 Th at 2.84 Å, 4 Ce at 2.84 Å
Volume 91.8 Å³ per formula unit, formation energy -2.201 eV/atom

---

### Ce2ThS3
Space group P-3m1 (No. 164), 6 atoms in the conventional cell
Cell: a = 4.027 Å, c = 9.897 Å
Ce ×2 at 0.3333 0.6667 0.1691; neighbours 6 S at 2.84–2.86 Å
Th ×1 at 0.0000 0.0000 0.5000; neighbours 6 S at 2.85 Å
S ×2 at 0.3333 0.6667 0.6658; neighbours 3 Ce at 2.84 Å, 3 Th at 2.85 Å
S ×1 at 0.0000 0.0000 0.0000; neighbours 6 Ce at 2.86 Å
Volume 139.0 Å³ per formula unit, formation energy -2.262 eV/atom

---

### CeTm4S7
Space group Cm (No. 8), 24 atoms in the conventional cell
Cell: a = 12.819 Å, b = 3.789 Å, c = 11.546 Å, β = 104.67 °
Ce ×2 at 0.1129 0.0000 0.4185; neighbours 6 S at 2.77–2.90 Å
Tm ×2 at 0.3000 0.0000 0.1834; neighbours 7 S at 2.69–2.89 Å
Tm ×2 at 0.1977 0.5000 0.8134; neighbours 7 S at 2.70–2.92 Å
Tm ×2 at 0.3871 0.5000 0.5841; neighbours 6 S at 2.63–2.80 Å
Tm ×2 at 0.4983 0.5000 0.9965; neighbours 6 S at 2.63–2.72 Å
S ×2 at 0.2635 0.0000 0.6532; neighbours 4 Tm at 2.72–2.92 Å, 1 Ce at 2.90 Å
S ×2 at 0.2521 0.5000 0.3513; neighbours 3 Tm at 2.80–2.89 Å, 2 Ce at 2.84 Å
S ×2 at 0.4526 0.5000 0.2065; neighbours 3 Tm at 2.63–2.69 Å, 1 Ce at 2.77 Å
S ×2 at 0.0437 0.0000 0.7859; neighbours 4 Tm at 2.64–2.70 Å
S ×2 at 0.4964 0.0000 0.5087; neighbours 2 Tm at 2.63 Å, 2 Ce at 2.77 Å
S ×2 at 0.1552 0.5000 0.0498; neighbours 5 Tm at 2.72–2.91 Å
S ×2 at 0.3407 0.0000 0.9488; neighbours 5 Tm at 2.72–2.89 Å
Volume 271.3 Å³ per formula unit, formation energy -2.349 eV/atom

---

### CeTmS3
Space group P2_1/m (No. 11), 40 atoms in the conventional cell
Cell: a = 10.917 Å, b = 3.947 Å, c = 21.364 Å, β = 101.41 °
Ce ×2 at 0.2012 0.7500 0.0372; neighbours 8 S at 2.87–3.12 Å
Ce ×2 at 0.3074 0.7500 0.2338; neighbours 8 S at 2.89–2.95 Å
Ce ×2 at 0.9112 0.2500 0.6357; neighbours 8 S at 2.83–3.32 Å
Ce ×2 at 0.6964 0.7500 0.2663; neighbours 8 S at 2.88–3.46 Å
Tm ×2 at 0.1806 0.7500 0.5460; neighbours 7 S at 2.69–2.89 Å
Tm ×2 at 0.5536 0.2500 0.0838; neighbours 6 S at 2.58–2.77 Å
Tm ×2 at 0.0301 0.7500 0.8513; neighbours 6 S at 2.62–2.77 Å
Tm ×2 at 0.4764 0.2500 0.4116; neighbours 7 S at 2.70–2.89 Å
S ×2 at 0.2054 0.2500 0.1352; neighbours 1 Tm at 2.64 Å, 4 Ce at 2.87–2.94 Å
S ×2 at 0.0352 0.7500 0.2293; neighbours 2 Tm at 2.62 Å, 2 Ce at 2.83–2.95 Å
S ×2 at 0.4539 0.7500 0.1351; neighbours 2 Tm at 2.60 Å, 3 Ce at 2.89–3.46 Å
S ×2 at 0.3626 0.7500 0.4645; neighbours 4 Tm at 2.70–2.89 Å, 1 Ce at 3.32 Å
S ×2 at 0.1258 0.7500 0.6631; neighbours 1 Tm at 2.69 Å, 4 Ce at 2.96–3.03 Å
S ×2 at 0.9424 0.7500 0.0559; neighbours 2 Tm at 2.77 Å, 3 Ce at 2.93–3.01 Å
S ×2 at 0.4945 0.7500 0.7198; neighbours 1 Tm at 2.89 Å, 4 Ce at 2.93–2.95 Å
S ×2 at 0.6564 0.7500 0.4009; neighbours 4 Tm at 2.75–2.83 Å, 1 Ce at 2.99 Å
S ×2 at 0.6430 0.7500 0.0140; neighbours 3 Tm at 2.68–2.77 Å, 2 Ce at 2.95 Å
S ×2 at 0.0851 0.2500 0.4639; neighbours 3 Tm at 2.71–2.87 Å, 2 Ce at 2.91 Å
S ×2 at 0.7494 0.7500 0.6732; neighbours 1 Tm at 2.76 Å, 4 Ce at 2.87–2.95 Å
S ×2 at 0.2542 0.7500 0.8236; neighbours 2 Tm at 2.58–2.63 Å, 2 Ce at 2.88 Å
Volume 112.8 Å³ per formula unit, formation energy -2.437 eV/atom

---

### Ce4Tm11S22
Space group C2/m (No. 12), 74 atoms in the conventional cell
Cell: a = 38.704 Å, b = 3.926 Å, c = 11.232 Å, β = 91.76 °
Ce ×4 at 0.6046 0.5000 0.0123; neighbours 8 S at 2.90–3.02 Å
Ce ×4 at 0.8673 0.5000 0.3507; neighbours 8 S at 2.90–3.29 Å
Tm ×4 at 0.7979 0.0000 0.0577; neighbours 7 S at 2.67–2.85 Å
Tm ×4 at 0.9618 0.5000 0.2715; neighbours 6 S at 2.61–2.75 Å
Tm ×4 at 0.6585 0.0000 0.3005; neighbours 6 S at 2.62–2.76 Å
Tm ×4 at 0.7638 0.5000 0.3514; neighbours 6 S at 2.62–2.73 Å
Tm ×4 at 0.5698 0.5000 0.3596; neighbours 6 S at 2.63–2.74 Å
Tm ×2 at 0.0000 0.0000 0.0000; neighbours 6 S at 2.69–2.72 Å
S ×4 at 0.5875 0.5000 0.7536; neighbours 2 Tm at 2.75 Å, 3 Ce at 2.90–2.96 Å
S ×4 at 0.6890 0.5000 0.6917; neighbours 3 Tm at 2.73–2.85 Å, 2 Ce at 2.96 Å
S ×4 at 0.7797 0.5000 0.5902; neighbours 4 Tm at 2.66–2.73 Å
S ×4 at 0.9429 0.5000 0.4927; neighbours 3 Tm at 2.61 Å, 1 Ce at 3.29 Å
S ×4 at 0.6354 0.5000 0.4514; neighbours 3 Tm at 2.71–2.76 Å, 2 Ce at 2.97 Å
S ×4 at 0.5932 0.0000 0.2118; neighbours 3 Tm at 2.69–2.74 Å, 2 Ce at 3.02 Å
S ×4 at 0.9535 0.5000 0.0312; neighbours 3 Tm at 2.69 Å, 2 Ce at 3.01 Å
S ×4 at 0.8502 0.5000 0.0924; neighbours 2 Tm at 2.84 Å, 3 Ce at 2.90–2.96 Å
S ×4 at 0.6691 0.5000 0.1519; neighbours 3 Tm at 2.62–2.71 Å, 1 Ce at 2.91 Å
S ×4 at 0.5078 0.5000 0.2413; neighbours 4 Tm at 2.68–2.72 Å
S ×4 at 0.7552 0.5000 0.1188; neighbours 4 Tm at 2.62–2.81 Å
Volume 853.0 Å³ per formula unit, formation energy -2.424 eV/atom

---

### Ce10US16
Space group P-4 (No. 81), 27 atoms in the conventional cell
Cell: a = 8.562 Å, c = 8.535 Å
Ce ×4 at 0.8769 0.7566 0.3593; neighbours 8 S at 2.84–3.18 Å
Ce ×2 at 0.5000 0.0000 0.2557; neighbours 8 S at 2.85–3.03 Å
Ce ×4 at 0.3662 0.2430 0.8809; neighbours 8 S at 2.85–3.15 Å
U ×1 at 0.5000 0.5000 0.5000; neighbours 8 S at 2.85–3.00 Å
S ×4 at 0.3311 0.9206 0.9584; neighbours 5 Ce at 2.84–3.02 Å
S ×4 at 0.5677 0.8219 0.5544; neighbours 1 U at 2.85 Å, 5 Ce at 2.90–3.18 Å
S ×4 at 0.9204 0.8173 0.6839; neighbours 5 Ce at 2.84–3.02 Å
S ×4 at 0.4273 0.3271 0.2028; neighbours 5 Ce at 2.89–3.15 Å, 1 U at 3.00 Å
Volume 625.7 Å³ per formula unit, formation energy -2.403 eV/atom

---

### Ce2Sb
Space group I4/mmm (No. 139), 12 atoms in the conventional cell
Cell: a = 4.508 Å, c = 17.779 Å
Ce ×4 at 0.5000 0.5000 0.6787; neighbours 5 Sb at 3.26 Å, 12 Ce at 3.90–4.51 Å
Ce ×4 at 0.5000 0.0000 0.5000; neighbours 12 Ce at 3.19–4.51 Å, 4 Sb at 3.33 Å
Sb ×4 at 0.0000 0.0000 0.6377; neighbours 9 Ce at 3.26–3.33 Å
Volume 90.3 Å³ per formula unit, formation energy -1.036 eV/atom

---

### CeSb2Se4
Space group P-1 (No. 2), 14 atoms in the conventional cell
Cell: a = 5.959 Å, b = 8.312 Å, c = 8.899 Å, α = 113.49 °, β = 93.36 °, γ = 92.07 °
Ce ×2 at 0.0547 0.9462 0.7520; neighbours 7 Se at 2.89–3.19 Å
Sb ×2 at 0.5202 0.1875 0.6124; neighbours 2 Se at 2.59–2.66 Å
Sb ×2 at 0.7177 0.3895 0.0994; neighbours 3 Se at 2.54–2.73 Å
Se ×2 at 0.3532 0.6616 0.6435; neighbours 1 Sb at 2.54 Å, 1 Ce at 2.89 Å
Se ×2 at 0.1126 0.2712 0.0735; neighbours 1 Sb at 2.57 Å, 2 Ce at 2.99–3.04 Å
Se ×2 at 0.9082 0.7694 0.3829; neighbours 1 Sb at 2.59 Å, 2 Ce at 3.06–3.07 Å
Se ×2 at 0.4332 0.9235 0.1465; neighbours 2 Sb at 2.66–2.73 Å, 2 Ce at 3.16–3.19 Å
Volume 201.3 Å³ per formula unit, formation energy -0.862 eV/atom